Relaxed crystal structures (computed, ±0.03 eV/atom)

Na4ZnYP3O12
Space group R3c (No. 161), 126 atoms in the conventional cell
Cell: a = 9.200 Å, c = 21.359 Å
Na ×18; neighbours 6 O at 2.44–2.79 Å
Na ×6; neighbours 6 O at 2.33–2.49 Å
Y ×6; neighbours 6 O at 2.16–2.24 Å
Zn ×6; neighbours 6 O at 2.08–2.21 Å
P ×18; neighbours 4 O at 1.53–1.55 Å
O ×18; neighbours 1 P at 1.53 Å, 1 Zn at 2.08 Å, 1 Na at 2.48 Å
O ×18; neighbours 1 P at 1.53 Å, 1 Y at 2.16 Å, 1 Na at 2.56 Å
O ×18; neighbours 1 P at 1.53 Å, 1 Zn at 2.21 Å, 3 Na at 2.33–2.44 Å
O ×18; neighbours 1 P at 1.55 Å, 1 Y at 2.24 Å, 3 Na at 2.47–2.79 Å
Volume 261.0 Å³ per formula unit, formation energy -2.704 eV/atom

---

Hf2N2O
Space group P1 (No. 1), 40 atoms in the conventional cell
Cell: a = 8.690 Å, b = 8.694 Å, c = 8.698 Å, α = 109.49 °, β = 109.46 °, γ = 109.39 °
Hf ×1; neighbours 4 N at 2.08–2.17 Å, 2 O at 2.25–2.29 Å
Hf ×1; neighbours 3 N at 2.05–2.13 Å, 3 O at 2.12–2.27 Å
Hf ×1; neighbours 4 N at 2.12–2.23 Å, 2 O at 2.13–2.23 Å
Hf ×1; neighbours 2 O at 2.12–2.22 Å, 4 N at 2.13–2.27 Å
Hf ×1; neighbours 4 N at 2.10–2.22 Å, 2 O at 2.20 Å
Hf ×1; neighbours 2 N at 2.06–2.08 Å, 4 O at 2.12–2.21 Å
Hf ×1; neighbours 4 N at 2.09–2.20 Å, 2 O at 2.24 Å
Hf ×1; neighbours 4 N at 2.10–2.16 Å, 2 O at 2.20–2.24 Å
Hf ×1; neighbours 4 N at 2.09–2.23 Å, 2 O at 2.25–2.28 Å
Hf ×1; neighbours 5 N at 2.09–2.22 Å, 1 O at 2.28 Å
Hf ×1; neighbours 3 N at 2.10–2.22 Å, 3 O at 2.12–2.18 Å
Hf ×1; neighbours 5 N at 2.12–2.25 Å, 1 O at 2.19 Å
Hf ×1; neighbours 5 N at 2.12–2.26 Å, 1 O at 2.20 Å
Hf ×1; neighbours 3 N at 2.09–2.18 Å, 3 O at 2.13–2.20 Å
Hf ×1; neighbours 5 N at 2.12–2.24 Å, 1 O at 2.23 Å
Hf ×1; neighbours 5 N at 2.10–2.21 Å, 1 O at 2.27 Å
N ×1; neighbours 4 Hf at 2.11–2.27 Å
N ×1; neighbours 4 Hf at 2.08–2.23 Å
N ×1; neighbours 4 Hf at 2.12–2.22 Å
N ×1; neighbours 4 Hf at 2.13–2.17 Å
N ×1; neighbours 4 Hf at 2.05–2.24 Å
N ×1; neighbours 4 Hf at 2.08–2.25 Å
N ×1; neighbours 4 Hf at 2.09–2.26 Å
N ×1; neighbours 4 Hf at 2.12–2.15 Å
N ×1; neighbours 4 Hf at 2.11–2.22 Å
N ×1; neighbours 4 Hf at 2.09–2.21 Å
N ×1; neighbours 4 Hf at 2.06–2.24 Å
N ×1; neighbours 4 Hf at 2.10–2.23 Å
N ×1; neighbours 4 Hf at 2.09–2.18 Å
N ×1; neighbours 4 Hf at 2.10–2.22 Å
N ×1; neighbours 4 Hf at 2.09–2.20 Å
N ×1; neighbours 4 Hf at 2.09–2.17 Å
O ×1; neighbours 4 Hf at 2.12–2.28 Å
O ×1; neighbours 4 Hf at 2.12–2.24 Å
O ×1; neighbours 4 Hf at 2.12–2.27 Å
O ×1; neighbours 4 Hf at 2.12–2.25 Å
O ×1; neighbours 4 Hf at 2.12–2.24 Å
O ×1; neighbours 4 Hf at 2.13–2.29 Å
O ×1; neighbours 4 Hf at 2.13–2.28 Å
O ×1; neighbours 4 Hf at 2.15–2.25 Å
Volume 63.3 Å³ per formula unit, formation energy -2.393 eV/atom